Relaxed crystal structures (computed, ±0.7 kcal/mol per atom)

### Li4Mn2V5O12
Space group P2_1 (No. 4), 46 atoms in the conventional cell
Cell: a = 5.183 Å, b = 8.783 Å, c = 9.633 Å, β = 99.66 °
Li ×2; neighbours 6 O at 1.98–2.29 Å
Li ×2; neighbours 6 O at 2.00–2.33 Å
Li ×2; neighbours 6 O at 2.07–2.22 Å
Li ×2; neighbours 6 O at 2.08–2.19 Å
Mn ×2; neighbours 6 O at 1.92–2.31 Å, 1 V at 2.82 Å
Mn ×2; neighbours 6 O at 2.09–2.29 Å, 1 V at 2.84 Å
V ×2; neighbours 6 O at 1.95–2.12 Å, 1 Mn at 2.84 Å
V ×2; neighbours 6 O at 1.93–2.08 Å, 1 V at 2.86 Å
V ×2; neighbours 6 O at 1.95–2.11 Å, 1 V at 2.86 Å
V ×2; neighbours 6 O at 1.96–2.09 Å
V ×2; neighbours 6 O at 1.94–2.12 Å, 1 Mn at 2.82 Å
O ×2; neighbours 1 Mn at 1.92 Å, 2 V at 1.95–2.08 Å, 2 Li at 2.07 Å
O ×2; neighbours 3 V at 1.95–2.11 Å, 1 Mn at 2.12 Å, 1 Li at 2.33 Å
O ×2; neighbours 3 V at 1.98–2.05 Å, 1 Mn at 2.16 Å, 1 Li at 2.19 Å
O ×2; neighbours 2 V at 1.93–1.95 Å, 2 Li at 1.98–2.12 Å, 1 Mn at 2.21 Å
O ×2; neighbours 3 V at 2.02–2.11 Å, 1 Mn at 2.11 Å, 2 Li at 2.12–2.29 Å
O ×2; neighbours 1 Mn at 1.93 Å, 2 V at 2.04–2.08 Å, 3 Li at 2.07–2.13 Å
O ×2; neighbours 2 V at 1.95 Å, 3 Li at 2.00–2.22 Å, 1 Mn at 2.31 Å
O ×2; neighbours 1 Mn at 1.92 Å, 2 V at 2.04–2.10 Å, 3 Li at 2.09–2.18 Å
O ×2; neighbours 3 V at 2.01–2.12 Å, 2 Li at 2.06–2.19 Å, 1 Mn at 2.14 Å
O ×2; neighbours 3 V at 2.02–2.06 Å, 2 Li at 2.16–2.19 Å, 1 Mn at 2.29 Å
O ×2; neighbours 3 V at 1.96–2.12 Å, 1 Li at 2.00 Å, 1 Mn at 2.09 Å
O ×2; neighbours 2 V at 1.94–2.06 Å, 1 Mn at 1.95 Å, 2 Li at 2.07–2.13 Å
Volume 216.2 Å³ per formula unit, formation energy -1269 kcal/mol

### Li9Mn7V12O48
Space group P1 (No. 1), 76 atoms in the conventional cell
Cell: a = 4.924 Å, b = 10.007 Å, c = 16.888 Å, α = 90.30 °, β = 90.00 °, γ = 90.40 °
Li: neighbours 5 to 6 O at 1.89–2.45 Å
Mn: neighbours 6 O at 1.81–2.22 Å
V: neighbours 4 to 5 O at 1.61–2.69 Å
O: neighbours 1 to 2 V at 1.61–2.69 Å, 0 to 2 Mn at 1.81–2.22 Å, 0 to 2 Li at 1.89–2.45 Å
Volume 832.1 Å³ per formula unit, formation energy -3915 kcal/mol

### Li4MnV3O8
Space group C2/m (No. 12), 32 atoms in the conventional cell
Cell: a = 10.261 Å, b = 5.771 Å, c = 5.816 Å, β = 124.36 °
Li ×4; neighbours 6 O at 2.09–2.19 Å
Li ×2; neighbours 6 O at 2.06–2.15 Å
Li ×2; neighbours 6 O at 2.10–2.21 Å
Mn ×2; neighbours 6 O at 1.95–2.18 Å
V ×2; neighbours 6 O at 2.01–2.03 Å
V ×4; neighbours 6 O at 1.99–2.05 Å
O ×8; neighbours 1 Mn at 1.95 Å, 2 V at 2.01–2.05 Å, 3 Li at 2.10–2.19 Å
O ×4; neighbours 2 V at 1.99 Å, 3 Li at 2.06–2.12 Å, 1 Mn at 2.18 Å
O ×4; neighbours 3 V at 2.01–2.03 Å, 3 Li at 2.09–2.21 Å
Volume 142.1 Å³ per formula unit, formation energy -897 kcal/mol

### Li5Mn3V2O10
Space group P1 (No. 1), 20 atoms in the conventional cell
Cell: a = 5.019 Å, b = 5.139 Å, c = 7.757 Å, α = 72.56 °, β = 73.57 °, γ = 79.09 °
Li ×1; neighbours 6 O at 2.03–2.24 Å
Li ×1; neighbours 5 O at 1.95–2.25 Å
Li ×1; neighbours 6 O at 2.03–2.22 Å
Li ×1; neighbours 5 O at 1.98–2.20 Å
Li ×1; neighbours 6 O at 2.01–2.27 Å
Mn ×1; neighbours 6 O at 2.12–2.20 Å
Mn ×1; neighbours 6 O at 1.90–2.38 Å
Mn ×1; neighbours 6 O at 1.90–2.27 Å
V ×1; neighbours 6 O at 1.90–2.14 Å, 1 V at 2.75 Å
V ×1; neighbours 6 O at 1.76–2.15 Å, 1 V at 2.75 Å
O ×1; neighbours 3 Mn at 1.93–2.27 Å, 1 V at 2.03 Å, 2 Li at 2.16–2.25 Å
O ×1; neighbours 3 Mn at 1.93–2.14 Å, 1 V at 2.14 Å, 1 Li at 2.25 Å
O ×1; neighbours 2 V at 1.91–1.95 Å, 4 Li at 2.00–2.14 Å
O ×1; neighbours 2 Mn at 1.90–2.20 Å, 1 V at 2.03 Å, 3 Li at 2.13–2.24 Å
O ×1; neighbours 1 V at 1.90 Å, 4 Li at 1.95–2.05 Å, 1 Mn at 2.13 Å
O ×1; neighbours 1 V at 1.76 Å, 4 Li at 2.01–2.22 Å, 1 Mn at 2.21 Å
O ×1; neighbours 2 Mn at 1.90–2.17 Å, 3 Li at 2.02–2.27 Å, 1 V at 2.05 Å
O ×1; neighbours 2 V at 1.89–2.02 Å, 4 Li at 1.98–2.15 Å
O ×1; neighbours 3 Mn at 1.94–2.14 Å, 1 Li at 2.15 Å, 1 V at 2.15 Å
O ×1; neighbours 3 Mn at 1.90–2.38 Å, 1 V at 2.06 Å, 2 Li at 2.16–2.20 Å
Volume 181.9 Å³ per formula unit, formation energy -1069 kcal/mol

### Li5Mn2V5O12
Space group P1 (No. 1), 24 atoms in the conventional cell
Cell: a = 5.107 Å, b = 5.121 Å, c = 9.732 Å, α = 95.45 °, β = 94.87 °, γ = 119.33 °
Li ×1; neighbours 6 O at 1.98–2.22 Å
Li ×1; neighbours 6 O at 2.00–2.33 Å
Li ×1; neighbours 6 O at 1.98–2.24 Å
Li ×1; neighbours 6 O at 2.02–2.32 Å
Li ×1; neighbours 6 O at 2.08–2.17 Å
Mn ×1; neighbours 6 O at 2.11–2.22 Å
Mn ×1; neighbours 6 O at 2.11–2.21 Å
V ×1; neighbours 6 O at 1.93–2.14 Å
V ×1; neighbours 6 O at 1.91–2.13 Å
V ×1; neighbours 6 O at 2.01–2.07 Å
V ×1; neighbours 6 O at 1.97–2.13 Å
V ×1; neighbours 6 O at 1.99–2.05 Å
O ×1; neighbours 3 Li at 1.98–2.10 Å, 2 V at 1.98–2.04 Å, 1 Mn at 2.12 Å
O ×1; neighbours 2 V at 1.97–2.04 Å, 3 Li at 1.98–2.14 Å, 1 Mn at 2.11 Å
O ×1; neighbours 3 V at 2.03–2.07 Å, 2 Li at 2.19–2.27 Å, 1 Mn at 2.21 Å
O ×1; neighbours 3 V at 2.03–2.07 Å, 1 Mn at 2.20 Å, 2 Li at 2.21–2.26 Å
O ×1; neighbours 2 V at 1.94–2.13 Å, 3 Li at 2.00–2.08 Å, 1 Mn at 2.11 Å
O ×1; neighbours 2 V at 1.97–2.06 Å, 3 Li at 2.02–2.09 Å, 1 Mn at 2.13 Å
O ×1; neighbours 3 V at 2.00–2.12 Å, 1 Mn at 2.12 Å, 2 Li at 2.15–2.32 Å
O ×1; neighbours 3 V at 1.99–2.14 Å, 1 Mn at 2.11 Å, 2 Li at 2.13–2.33 Å
O ×1; neighbours 2 V at 1.93–2.02 Å, 3 Li at 2.03–2.17 Å, 1 Mn at 2.22 Å
O ×1; neighbours 2 V at 1.91–2.07 Å, 3 Li at 2.02–2.15 Å, 1 Mn at 2.20 Å
O ×1; neighbours 3 V at 2.01–2.13 Å, 2 Li at 2.04–2.22 Å, 1 Mn at 2.12 Å
O ×1; neighbours 3 V at 2.01–2.13 Å, 2 Li at 2.06–2.24 Å, 1 Mn at 2.12 Å
Volume 218.3 Å³ per formula unit, formation energy -1324 kcal/mol

### Li2MnV3O8
Space group R3c (No. 161), 84 atoms in the conventional cell
Cell: a = 5.838 Å, c = 29.225 Å
Li ×6; neighbours 4 O at 1.97 Å
Li ×6; neighbours 6 O at 2.04–2.12 Å
Mn ×6; neighbours 4 O at 2.00–2.03 Å
V ×18; neighbours 6 O at 1.74–2.10 Å
O ×6; neighbours 1 Li at 1.97 Å, 3 V at 1.99 Å
O ×6; neighbours 3 V at 2.00 Å, 1 Mn at 2.03 Å
O ×18; neighbours 2 V at 1.74–2.10 Å, 2 Li at 1.98–2.12 Å
O ×18; neighbours 2 V at 1.89–1.99 Å, 1 Mn at 2.00 Å, 1 Li at 2.04 Å
Volume 143.8 Å³ per formula unit, formation energy -788 kcal/mol

### Li3MnV3O8
Space group Cm (No. 8), 30 atoms in the conventional cell
Cell: a = 12.093 Å, b = 4.013 Å, c = 6.516 Å, β = 107.01 °
Li ×2; neighbours 5 O at 1.93–2.17 Å
Li ×2; neighbours 5 O at 1.96–2.11 Å
Li ×2; neighbours 5 O at 1.92–2.12 Å
Mn ×2; neighbours 6 O at 2.02–2.27 Å
V ×2; neighbours 6 O at 1.90–2.15 Å
V ×2; neighbours 6 O at 1.70–2.02 Å
V ×2; neighbours 6 O at 1.69–2.22 Å
O ×2; neighbours 1 V at 1.70 Å, 2 Li at 2.05 Å, 1 Mn at 2.09 Å
O ×2; neighbours 3 Li at 1.96–2.12 Å, 3 V at 2.01–2.06 Å
O ×2; neighbours 2 V at 1.90–2.02 Å, 2 Li at 2.01 Å, 1 Mn at 2.09 Å
O ×2; neighbours 2 Mn at 2.02 Å, 2 V at 2.06–2.15 Å, 2 Li at 2.11–2.17 Å
O ×2; neighbours 3 V at 2.02 Å, 1 Li at 2.12 Å, 1 Mn at 2.27 Å
O ×2; neighbours 3 V at 1.90–2.22 Å, 2 Li at 2.01 Å
O ×2; neighbours 2 V at 1.69–2.04 Å, 1 Li at 2.01 Å
O ×2; neighbours 2 Li at 1.92 Å, 2 V at 2.03 Å, 1 Mn at 2.13 Å
Volume 151.2 Å³ per formula unit, formation energy -824 kcal/mol

### Li3MnV4O12
Space group C2 (No. 5), 80 atoms in the conventional cell
Cell: a = 12.110 Å, b = 9.288 Å, c = 9.973 Å, β = 120.25 °
Li ×4; neighbours 5 O at 2.05–2.39 Å
Li ×2; neighbours 4 O at 2.01–2.06 Å
Li ×2; neighbours 4 O at 1.94–2.03 Å
Li ×4; neighbours 4 O at 1.94–2.10 Å
Mn ×2; neighbours 6 O at 2.11–2.20 Å
Mn ×2; neighbours 6 O at 2.11–2.25 Å
V ×4; neighbours 4 O at 1.65–1.81 Å
V ×4; neighbours 4 O at 1.66–1.80 Å
V ×4; neighbours 4 O at 1.70–1.89 Å
V ×4; neighbours 4 O at 1.67–1.76 Å
O ×4; neighbours 1 V at 1.69 Å, 1 Li at 1.94 Å, 1 Mn at 2.11 Å
O ×4; neighbours 1 V at 1.70 Å, 2 Li at 1.94–2.39 Å, 1 Mn at 2.15 Å
O ×4; neighbours 1 V at 1.65 Å, 2 Li at 2.03–2.10 Å
O ×4; neighbours 1 V at 1.66 Å, 2 Li at 2.05–2.06 Å
O ×4; neighbours 1 V at 1.72 Å, 2 Li at 1.94–2.07 Å, 1 Mn at 2.16 Å
O ×4; neighbours 1 V at 1.69 Å, 2 Li at 2.01–2.27 Å, 1 Mn at 2.25 Å
O ×4; neighbours 2 V at 1.72–1.89 Å
O ×4; neighbours 2 V at 1.76–1.80 Å
O ×4; neighbours 2 V at 1.71–1.86 Å
O ×4; neighbours 2 V at 1.75–1.81 Å
O ×4; neighbours 1 V at 1.70 Å, 1 Li at 1.99 Å, 1 Mn at 2.11 Å
O ×4; neighbours 1 V at 1.67 Å, 1 Li at 2.10 Å, 1 Mn at 2.20 Å
Volume 242.3 Å³ per formula unit, formation energy -1102 kcal/mol

Relaxed crystal structures (±0.05 eV/atom)

MgMnV4O12
Space group P1 (No. 1), 18 atoms in the conventional cell
Cell: a = 4.879 Å, b = 5.110 Å, c = 8.100 Å, α = 83.08 °, β = 88.87 °, γ = 88.11 °
Mg ×1 at 0.4892 0.0590 0.7889
Mn ×1 at 0.9893 0.5966 0.3031
V ×1 at 0.0062 0.0001 0.0016
V ×1 at 0.5226 0.4775 0.5273
V ×1 at 0.0016 0.9889 0.5311
V ×1 at 0.4906 0.4885 0.0268
O ×1 at 0.7344 0.7758 0.4211
O ×1 at 0.8792 0.9557 0.7247
O ×1 at 0.6711 0.1518 0.9982
O ×1 at 0.8257 0.2995 0.4202
O ×1 at 0.1891 0.2573 0.9185
O ×1 at 0.6159 0.4781 0.7184
O ×1 at 0.3364 0.4473 0.2138
O ×1 at 0.7910 0.6332 0.0600
O ×1 at 0.2301 0.6892 0.5020
O ×1 at 0.3017 0.7569 0.9221
O ×1 at 0.0970 0.9593 0.1994
O ×1 at 0.3348 0.1702 0.5609
Volume 200.4 Å³ per formula unit, formation energy −2.337 eV/atom

Tb2CoGe4
Space group Amm2 (No. 38), 14 atoms in the conventional cell
Cell: a = 4.041 Å, b = 4.118 Å, c = 15.882 Å
Tb ×2 at 0.5000 0.0000 0.8956
Tb ×2 at 0.0000 0.5000 0.6058
Co ×2 at 0.5000 0.0000 0.6903
Ge ×2 at 0.5000 0.0000 0.5459
Ge ×2 at 0.0000 0.5000 0.9440
Ge ×2 at 0.5000 0.5000 0.7598
Ge ×2 at 0.0000 0.0000 0.7595
Volume 132.1 Å³ per formula unit, formation energy −0.723 eV/atom

Li2Mn3NbO8
Space group P-1 (No. 2), 28 atoms in the conventional cell
Cell: a = 6.061 Å, b = 6.106 Å, c = 8.188 Å, α = 91.48 °, β = 90.72 °, γ = 94.35 °
Li ×2 at 0.7440 0.0060 0.6230
Li ×2 at 0.2412 0.5208 0.1267
Mn ×1 at 0.0000 0.0000 0.0000
Mn ×1 at 0.0000 0.5000 0.5000
Mn ×1 at 0.5000 0.0000 0.0000
Mn ×2 at 0.7585 0.2397 0.2531
Mn ×1 at 0.5000 0.5000 0.5000
Nb ×2 at 0.7433 0.7369 0.2427
O ×2 at 0.7669 0.2729 0.4824
O ×2 at 0.2404 0.7969 0.9831
O ×2 at 0.5073 0.5054 0.2641
O ×2 at 0.0118 0.0234 0.7674
O ×2 at 0.9649 0.5031 0.2601
O ×2 at 0.4648 0.0109 0.7630
O ×2 at 0.7332 0.7332 0.4873
O ×2 at 0.2644 0.2630 0.9879
Volume 151.0 Å³ per formula unit, formation energy −2.308 eV/atom

Li4Cr3Fe3O12
Space group P-1 (No. 2), 22 atoms in the conventional cell
Cell: a = 5.050 Å, b = 5.864 Å, c = 7.759 Å, α = 78.31 °, β = 77.39 °, γ = 72.75 °
Li ×2 at 0.4998 0.8290 0.6731
Li ×2 at 0.9773 0.3350 0.1631
Cr ×2 at 0.4996 0.3281 0.6661
Cr ×1 at 0.5000 0.0000 0.0000
Fe ×1 at 0.0000 0.5000 0.5000
Fe ×2 at 0.0100 0.8297 0.1627
O ×2 at 0.7545 0.4797 0.7292
O ×2 at 0.2770 0.6369 0.5811
O ×2 at 0.7279 0.0233 0.7611
O ×2 at 0.2669 0.1886 0.5932
O ×2 at 0.7583 0.1423 0.0795
O ×2 at 0.2578 0.3161 0.9016
Volume 211.8 Å³ per formula unit, formation energy −1.997 eV/atom

B
Space group Cm (No. 8), 210 atoms in the conventional cell
Cell: a = 17.008 Å, b = 10.964 Å, c = 10.122 Å, β = 119.33 °
B: neighbours 5 to 8 B at 1.62–1.98 Å
Volume 7.8 Å³ per formula unit, formation energy 0.180 eV/atom

Eu3Ga5
Space group Cmcm (No. 63), 32 atoms in the conventional cell
Cell: a = 4.538 Å, b = 10.909 Å, c = 15.189 Å
Eu ×4 at 0.0000 0.1215 0.7500
Eu ×8 at 0.0000 0.4082 0.8911
Ga ×4 at 0.5000 0.3272 0.7500
Ga ×8 at 0.5000 0.3842 0.0326
Ga ×8 at 0.0000 0.2947 0.0973
Volume 188.0 Å³ per formula unit, formation energy −0.591 eV/atom

Cr2B
Space group Fddd (No. 70), 48 atoms in the conventional cell, origin choice 2
Cell: a = 4.236 Å, b = 7.381 Å, c = 14.639 Å
Cr ×16 at 0.1250 0.1250 0.2082
Cr ×16 at 0.6250 0.2904 0.1250
B ×16 at 0.3750 0.3750 0.2495
Volume 28.6 Å³ per formula unit, formation energy −0.325 eV/atom

NaLi2MnCPO7
Space group P1 (No. 1), 52 atoms in the conventional cell
Cell: a = 6.600 Å, b = 8.653 Å, c = 9.864 Å, α = 89.72 °, β = 89.85 °, γ = 86.55 °
Na ×1 at 0.7996 0.0966 0.8666
Na ×1 at 0.6621 0.0957 0.3640
Na ×1 at 0.0332 0.2374 0.1398
Na ×1 at 0.4805 0.7481 0.3953
Li ×1 at 0.9890 0.2424 0.5878
Li ×1 at 0.5738 0.3124 0.6151
Li ×1 at 0.5682 0.2989 0.0876
Li ×1 at 0.4350 0.7025 0.8829
Li ×1 at 0.0144 0.7403 0.9065
Li ×1 at 0.0440 0.7152 0.3844
Li ×1 at 0.1398 0.9127 0.6616
Li ×1 at 0.3351 0.9089 0.1483
Mn ×1 at 0.2481 0.3446 0.8801
Mn ×1 at 0.2714 0.3624 0.3941
Mn ×1 at 0.7780 0.6604 0.6183
Mn ×1 at 0.7327 0.6554 0.1043
P ×1 at 0.7615 0.4257 0.8452
P ×1 at 0.7660 0.4311 0.3511
P ×1 at 0.2626 0.5772 0.6533
P ×1 at 0.2490 0.5763 0.1398
C ×1 at 0.2423 0.0220 0.8860
C ×1 at 0.2073 0.0284 0.3862
C ×1 at 0.7503 0.9700 0.6178
C ×1 at 0.7246 0.9627 0.1149
O ×1 at 0.7363 0.1180 0.6257
O ×1 at 0.7372 0.1092 0.1262
O ×1 at 0.2782 0.0648 0.0071
O ×1 at 0.1453 0.0527 0.5066
O ×1 at 0.2020 0.1238 0.7925
O ×1 at 0.2975 0.1342 0.3187
O ×1 at 0.9356 0.3425 0.9226
O ×1 at 0.5730 0.3329 0.8750
O ×1 at 0.9566 0.3277 0.3858
O ×1 at 0.5877 0.3562 0.4205
O ×1 at 0.8040 0.4233 0.6909
O ×1 at 0.2710 0.4059 0.6067
O ×1 at 0.7325 0.4335 0.1968
O ×1 at 0.2911 0.4074 0.0935
O ×1 at 0.7261 0.5968 0.8870
O ×1 at 0.2179 0.5756 0.8070
O ×1 at 0.7849 0.5983 0.3989
O ×1 at 0.2531 0.5764 0.2964
O ×1 at 0.4626 0.6509 0.6268
O ×1 at 0.0967 0.6767 0.5794
O ×1 at 0.4116 0.6809 0.0852
O ×1 at 0.0462 0.6463 0.0895
O ×1 at 0.8381 0.8892 0.7142
O ×1 at 0.6485 0.8840 0.2124
O ×1 at 0.6846 0.8982 0.5162
O ×1 at 0.7840 0.8905 0.0078
O ×1 at 0.2411 0.8783 0.8530
O ×1 at 0.1881 0.8982 0.3261
Volume 140.6 Å³ per formula unit, formation energy −2.313 eV/atom